# Crystal structures (calculated, ±1.2 kcal/mol per atom)

### H2Sb4SO10
Space group Pca2_1 (No. 29), 68 atoms in the conventional cell
Cell: a = 5.726 Å, b = 11.226 Å, c = 14.773 Å
Sb ×4; neighbours 4 O at 1.95–2.29 Å
Sb ×4; neighbours 4 O at 1.97–2.28 Å
Sb ×4; neighbours 3 O at 2.00–2.06 Å
Sb ×4; neighbours 4 O at 1.96–2.23 Å
H ×4; neighbours 1 O at 0.97 Å
H ×4; neighbours 1 O at 0.97 Å
S ×4; neighbours 4 O at 1.46–1.50 Å
O ×4; neighbours 1 S at 1.48 Å
O ×4; neighbours 1 S at 1.47 Å
O ×4; neighbours 1 S at 1.46 Å
O ×4; neighbours 1 S at 1.50 Å, 1 Sb at 2.28 Å
O ×4; neighbours 1 H at 0.97 Å, 1 Sb at 1.95 Å
O ×4; neighbours 3 Sb at 1.97–2.20 Å
O ×4; neighbours 3 Sb at 2.00–2.29 Å
O ×4; neighbours 3 Sb at 2.00–2.15 Å
O ×4; neighbours 1 H at 0.97 Å, 1 Sb at 1.96 Å
O ×4; neighbours 3 Sb at 2.00–2.23 Å
Volume 237.4 Å³ per formula unit, formation energy -566 kcal/mol

### K2W2O15
Space group P-1 (No. 2), 38 atoms in the conventional cell
Cell: a = 5.890 Å, b = 9.603 Å, c = 12.019 Å, α = 76.46 °, β = 82.24 °, γ = 73.72 °
K ×2; neighbours 11 O at 2.70–3.48 Å
K ×2; neighbours 9 O at 2.62–3.46 Å
W ×2; neighbours 6 O at 1.73–2.24 Å
W ×2; neighbours 6 O at 1.72–2.13 Å
O ×2; neighbours 1 O at 1.32 Å, 1 W at 2.10 Å, 1 K at 2.71 Å
O ×2; neighbours 1 O at 1.32 Å, 3 K at 2.74–3.19 Å
O ×2; neighbours 1 O at 1.33 Å, 1 W at 2.24 Å, 1 K at 3.46 Å
O ×2; neighbours 1 O at 1.33 Å, 1 W at 2.07 Å, 1 K at 2.92 Å
O ×2; neighbours 1 O at 1.33 Å, 1 W at 2.10 Å
O ×2; neighbours 1 O at 1.33 Å, 1 W at 2.13 Å, 1 K at 2.80 Å
O ×2; neighbours 1 O at 1.32 Å, 2 K at 2.73–2.84 Å
O ×2; neighbours 1 O at 1.32 Å, 1 W at 2.09 Å, 1 K at 3.48 Å
O ×2; neighbours 1 W at 1.73 Å, 2 K at 2.62–2.96 Å
O ×2; neighbours 1 W at 1.74 Å, 2 K at 2.70–2.82 Å
O ×2; neighbours 2 W at 1.90–1.93 Å
O ×2; neighbours 1 W at 1.72 Å, 2 K at 2.80–3.46 Å
O ×2; neighbours 1 W at 1.74 Å, 2 K at 2.69–2.71 Å
O ×2; neighbours 1 O at 1.21 Å, 1 K at 3.47 Å
O ×2; neighbours 1 O at 1.21 Å, 1 K at 3.34 Å
Volume 316.3 Å³ per formula unit, formation energy -462 kcal/mol

### SrBi4Ti4O15
Space group Cmc2_1 (No. 36), 96 atoms in the conventional cell
Cell: a = 40.269 Å, b = 5.440 Å, c = 5.478 Å
Sr ×4; neighbours 12 O at 2.51–3.11 Å
Ti ×8; neighbours 6 O at 1.82–2.07 Å
Ti ×8; neighbours 6 O at 1.76–2.26 Å
Bi ×8; neighbours 6 O at 2.23–2.55 Å
Bi ×8; neighbours 6 O at 2.17–2.55 Å
O ×8; neighbours 1 Ti at 1.76 Å, 2 Bi at 2.50–2.55 Å
O ×8; neighbours 2 Ti at 1.85–2.07 Å, 1 Bi at 2.48 Å, 2 Sr at 2.70–3.11 Å
O ×8; neighbours 4 Bi at 2.17–2.51 Å
O ×8; neighbours 2 Ti at 1.82–2.06 Å, 2 Sr at 2.57–2.61 Å
O ×8; neighbours 2 Ti at 1.99–2.26 Å, 2 Bi at 2.23–2.47 Å
O ×4; neighbours 2 Ti at 1.96 Å, 4 Sr at 2.51–2.94 Å
O ×8; neighbours 2 Ti at 1.90–2.04 Å, 1 Bi at 2.28 Å
O ×8; neighbours 2 Ti at 1.94–2.08 Å, 2 Bi at 2.31–2.55 Å
Volume 300.0 Å³ per formula unit, formation energy -1371 kcal/mol

### ZrAu2In
Space group P4/mmm (No. 123), 4 atoms in the conventional cell
Cell: a = 3.219 Å, c = 7.345 Å
Zr ×1; neighbours 8 Au at 2.92 Å, 4 Zr at 3.22 Å, 2 In at 3.67 Å
In ×1; neighbours 8 Au at 2.93 Å, 4 In at 3.22 Å, 2 Zr at 3.67 Å
Au ×2; neighbours 4 Zr at 2.92 Å, 4 In at 2.93 Å, 4 Au at 3.22 Å
Volume 76.1 Å³ per formula unit, formation energy -38 kcal/mol
Same arrangement of atoms: MnCuAl2

### Nd2RhGe3
Space group Pmm2 (No. 25), 6 atoms in the conventional cell
Cell: a = 4.037 Å, b = 4.300 Å, c = 7.301 Å
Nd ×1; neighbours 2 Rh at 3.09 Å, 10 Ge at 3.19–3.25 Å, 8 Nd at 4.04–4.31 Å
Nd ×1; neighbours 8 Ge at 3.10–3.20 Å, 4 Rh at 3.19 Å, 8 Nd at 4.04–4.31 Å
Ge ×1; neighbours 3 Ge at 2.46–2.51 Å, 6 Nd at 3.20 Å
Ge ×1; neighbours 2 Rh at 2.43 Å, 1 Ge at 2.46 Å, 6 Nd at 3.10–3.19 Å
Ge ×1; neighbours 1 Rh at 2.41 Å, 2 Ge at 2.51 Å, 6 Nd at 3.18–3.25 Å
Rh ×1; neighbours 3 Ge at 2.41–2.43 Å, 6 Nd at 3.09–3.19 Å
Volume 126.7 Å³ per formula unit, formation energy -122 kcal/mol

### N5S4F
Space group P-1 (No. 2), 40 atoms in the conventional cell
Cell: a = 6.026 Å, b = 10.329 Å, c = 10.695 Å, α = 66.92 °, β = 88.78 °, γ = 82.46 °
S ×2; neighbours 3 N at 1.61–1.71 Å
S ×2; neighbours 2 N at 1.58 Å, 1 F at 1.68 Å
S ×2; neighbours 3 N at 1.62–1.72 Å
S ×2; neighbours 2 N at 1.55 Å
S ×2; neighbours 3 N at 1.62–1.71 Å
S ×2; neighbours 2 N at 1.59 Å, 1 F at 1.66 Å
S ×2; neighbours 3 N at 1.62–1.72 Å
S ×2; neighbours 2 N at 1.55 Å
N ×2; neighbours 2 S at 1.59–1.62 Å
N ×2; neighbours 2 S at 1.58–1.63 Å
N ×2; neighbours 2 S at 1.55–1.72 Å
N ×2; neighbours 2 S at 1.55–1.71 Å
N ×2; neighbours 2 S at 1.61 Å
N ×2; neighbours 2 S at 1.59–1.62 Å
N ×2; neighbours 2 S at 1.59–1.63 Å
N ×2; neighbours 2 S at 1.55–1.72 Å
N ×2; neighbours 2 S at 1.55–1.71 Å
N ×2; neighbours 2 S at 1.62 Å
F ×2; neighbours 1 S at 1.68 Å
F ×2; neighbours 1 S at 1.66 Å
Volume 151.7 Å³ per formula unit, formation energy 121 kcal/mol

### TaCr2
Space group Fd-3m (No. 227), 24 atoms in the conventional cell
Cell: a = 6.948 Å
Ta ×8; neighbours 12 Cr at 2.88 Å, 4 Ta at 3.01 Å
Cr ×16; neighbours 6 Cr at 2.46 Å, 6 Ta at 2.88 Å
Volume 41.9 Å³ per formula unit, formation energy -8 kcal/mol
Same arrangement of atoms: PrIr2, NdAl2, NaAg2, Au2Pb

### Mg8Mn3N8
Space group C2/m (No. 12), 38 atoms in the conventional cell
Cell: a = 15.974 Å, b = 4.273 Å, c = 6.999 Å, β = 107.83 °
Mg ×4; neighbours 5 N at 2.16–2.30 Å
Mg ×4; neighbours 5 N at 2.13–2.34 Å
Mg ×4; neighbours 5 N at 2.10–2.58 Å
Mg ×4; neighbours 4 N at 2.14–2.30 Å
Mn ×2; neighbours 2 N at 1.93 Å
Mn ×4; neighbours 3 N at 1.74–1.82 Å
N ×4; neighbours 1 Mn at 1.82 Å, 5 Mg at 2.15–2.30 Å
N ×4; neighbours 1 Mn at 1.74 Å, 5 Mg at 2.15–2.34 Å
N ×4; neighbours 1 Mn at 1.80 Å, 4 Mg at 2.14–2.23 Å
N ×4; neighbours 1 Mn at 1.93 Å, 5 Mg at 2.10–2.58 Å
Volume 227.4 Å³ per formula unit, formation energy -260 kcal/mol

---

# Crystal structures (±0.05 eV/atom)

Li10Fe3Sb7O24
Space group P1 (No. 1), 44 atoms in the conventional cell
Cell: a = 5.139 Å, b = 9.436 Å, c = 9.868 Å, α = 91.36 °, β = 90.48 °, γ = 90.70 °
Li ×1 at 0.4974 0.6315 0.9711; neighbours 4 O at 1.85–2.01 Å
Li ×1 at 0.9479 0.7121 0.4112; neighbours 4 O at 1.94–2.06 Å
Li ×1 at 0.0080 0.5205 0.5930; neighbours 4 O at 1.88–2.04 Å
Li ×1 at 0.5419 0.4014 0.0800; neighbours 4 O at 1.91–2.06 Å
Li ×1 at 0.0460 0.2602 0.8584; neighbours 6 O at 1.94–2.42 Å
Li ×1 at 0.4998 0.2580 0.3385; neighbours 4 O at 1.95–2.31 Å
Li ×1 at 0.5413 0.1604 0.9220; neighbours 4 O at 1.92–2.08 Å
Li ×1 at 0.0451 0.2613 0.4417; neighbours 4 O at 2.00–2.31 Å
Li ×1 at 0.1012 0.9215 0.5715; neighbours 4 O at 1.90–2.08 Å
Li ×1 at 0.4189 0.9061 0.0563; neighbours 4 O at 1.91–2.06 Å
Fe ×1 at 0.5009 0.7368 0.6663; neighbours 5 O at 1.88–2.26 Å
Fe ×1 at 0.9599 0.7499 0.1470; neighbours 6 O at 2.03–2.25 Å
Fe ×1 at 0.9945 0.4214 0.1613; neighbours 6 O at 2.05–2.46 Å
Sb ×1 at 0.4796 0.9269 0.3634; neighbours 6 O at 1.95–2.06 Å
Sb ×1 at 0.0020 0.9255 0.8609; neighbours 4 O at 2.05–2.29 Å
Sb ×1 at 0.4485 0.5765 0.3734; neighbours 6 O at 1.90–2.23 Å
Sb ×1 at 0.0127 0.5795 0.8776; neighbours 6 O at 1.95–2.07 Å
Sb ×1 at 0.5218 0.4041 0.6786; neighbours 4 O at 2.02–2.38 Å
Sb ×1 at 0.9674 0.0964 0.1434; neighbours 6 O at 1.92–2.12 Å
Sb ×1 at 0.5743 0.0864 0.6357; neighbours 6 O at 1.94–2.03 Å
O ×1 at 0.3936 0.9278 0.7180; neighbours 1 Fe at 1.95 Å, 1 Sb at 1.95 Å, 1 Li at 2.08 Å
O ×1 at 0.1925 0.9324 0.2260; neighbours 2 Sb at 2.00–2.12 Å, 1 Li at 2.06 Å, 1 Fe at 2.21 Å
O ×1 at 0.7470 0.9380 0.5198; neighbours 1 Li at 1.90 Å, 2 Sb at 2.01–2.06 Å
O ×1 at 0.7856 0.9354 0.0404; neighbours 1 Li at 1.91 Å, 2 Sb at 2.02–2.10 Å, 1 Fe at 2.25 Å
O ×1 at 0.7039 0.6920 0.8191; neighbours 1 Fe at 1.89 Å, 1 Li at 1.94 Å, 1 Sb at 2.01 Å
O ×1 at 0.6521 0.7585 0.2830; neighbours 2 Sb at 1.98–2.21 Å, 1 Li at 2.03 Å, 1 Fe at 2.08 Å
O ×1 at 0.2945 0.7751 0.4675; neighbours 2 Li at 1.94–1.98 Å, 2 Sb at 2.02–2.23 Å, 1 Fe at 2.26 Å
O ×1 at 0.1910 0.7488 0.9811; neighbours 2 Li at 1.94–2.00 Å, 1 Fe at 2.03 Å, 2 Sb at 2.07–2.29 Å
O ×1 at 0.8042 0.5619 0.0419; neighbours 2 Li at 1.85–2.06 Å, 1 Sb at 1.96 Å, 2 Fe at 2.05–2.17 Å
O ×1 at 0.6972 0.6152 0.5244; neighbours 2 Li at 1.95–1.96 Å, 1 Sb at 1.98 Å, 1 Fe at 2.07 Å
O ×1 at 0.1841 0.6503 0.7140; neighbours 1 Fe at 1.88 Å, 1 Li at 1.90 Å, 1 Sb at 1.97 Å
O ×1 at 0.1446 0.6013 0.2627; neighbours 1 Sb at 1.92 Å, 1 Li at 2.06 Å, 2 Fe at 2.06–2.09 Å
O ×1 at 0.8962 0.4170 0.7628; neighbours 2 Li at 1.94–2.04 Å, 2 Sb at 1.97–2.09 Å
O ×1 at 0.6339 0.4376 0.2726; neighbours 1 Sb at 1.90 Å, 2 Li at 1.95–1.98 Å, 1 Fe at 2.17 Å
O ×1 at 0.2619 0.4381 0.4821; neighbours 2 Li at 1.88–2.02 Å, 2 Sb at 1.96–2.38 Å
O ×1 at 0.2684 0.4572 0.9613; neighbours 3 Li at 1.91–2.37 Å, 1 Sb at 1.95 Å, 1 Fe at 2.46 Å
O ×1 at 0.7018 0.2609 0.5482; neighbours 2 Sb at 1.98–2.08 Å, 2 Li at 2.06–2.31 Å
O ×1 at 0.7905 0.2437 0.0467; neighbours 3 Li at 1.92–2.29 Å, 1 Sb at 1.94 Å, 1 Fe at 2.24 Å
O ×1 at 0.3689 0.2206 0.7448; neighbours 2 Sb at 1.97–2.02 Å, 2 Li at 2.04 Å
O ×1 at 0.1480 0.2427 0.2467; neighbours 1 Sb at 1.92 Å, 2 Li at 2.00 Å, 1 Fe at 2.07 Å
O ×1 at 0.3082 0.0699 0.4823; neighbours 2 Li at 1.98–2.31 Å, 2 Sb at 1.99–2.03 Å
O ×1 at 0.2139 0.0631 0.9839; neighbours 3 Li at 1.97–2.42 Å, 2 Sb at 2.05 Å
O ×1 at 0.8257 0.1046 0.7831; neighbours 2 Sb at 1.94–2.09 Å, 2 Li at 1.97–2.08 Å
O ×1 at 0.6832 0.0755 0.2783; neighbours 2 Sb at 1.95–2.00 Å, 1 Li at 2.05 Å
Volume 478.3 Å³ per formula unit, formation energy −1.821 eV/atom

Pt3As
Space group Pm-3m (No. 221), 4 atoms in the conventional cell
Cell: a = 3.941 Å
As ×1 at 0.5000 0.5000 0.5000; neighbours 12 Pt at 2.79 Å
Pt ×3 at 0.5000 0.0000 0.0000; neighbours 4 As at 2.79 Å, 8 Pt at 2.79 Å
Volume 61.2 Å³ per formula unit, formation energy 0.084 eV/atom
Same arrangement of atoms: Ca3Hg, SrMg3, Fe3Pd, Rb3In

Sr2Fe23O38
Space group P-6m2 (No. 187), 63 atoms in the conventional cell
Cell: a = 5.840 Å, c = 22.808 Å
Sr ×1 at 0.3333 0.6667 0.5000; neighbours 12 O at 2.78–2.92 Å
Sr ×1 at 0.6667 0.3333 0.0000; neighbours 12 O at 2.77–2.94 Å
Fe ×6 at 0.1684 0.8316 0.3592; neighbours 6 O at 1.91–2.09 Å
Fe ×2 at 0.3333 0.6667 0.9458; neighbours 6 O at 1.85–1.94 Å, 1 Fe at 2.47 Å
Fe ×2 at 0.3333 0.6667 0.7778; neighbours 4 O at 1.88–1.89 Å
Fe ×2 at 0.0000 0.0000 0.7512; neighbours 6 O at 1.98–2.01 Å
Fe ×1 at 0.0000 0.0000 0.5000; neighbours 5 O at 1.84–2.22 Å
Fe ×6 at 0.3340 0.1670 0.8618; neighbours 6 O at 1.89–2.12 Å
Fe ×2 at 0.6667 0.3333 0.4406; neighbours 6 O at 1.95–2.04 Å
Fe ×2 at 0.6667 0.3333 0.7247; neighbours 4 O at 1.89 Å
O ×6 at 0.1567 0.8433 0.8029; neighbours 4 Fe at 1.88–2.12 Å
O ×6 at 0.0103 0.5052 0.5984; neighbours 3 Fe at 1.91–1.95 Å, 1 Sr at 2.78 Å
O ×3 at 0.1972 0.8028 0.0000; neighbours 2 Fe at 1.85 Å, 2 Sr at 2.94 Å
O ×2 at 0.3333 0.6667 0.6948; neighbours 4 Fe at 1.89–2.07 Å
O ×2 at 0.0000 0.0000 0.8988; neighbours 3 Fe at 1.89 Å
O ×2 at 0.0000 0.0000 0.4027; neighbours 4 Fe at 1.97–2.22 Å
O ×6 at 0.3137 0.1569 0.3028; neighbours 4 Fe at 1.89–2.09 Å
O ×6 at 0.5002 0.4998 0.0963; neighbours 3 Fe at 1.94 Å, 1 Sr at 2.77 Å
O ×3 at 0.3643 0.1821 0.5000; neighbours 3 Fe at 1.84–2.04 Å, 2 Sr at 2.92 Å
O ×2 at 0.6667 0.3333 0.1925; neighbours 4 Fe at 1.89–2.09 Å
Volume 673.7 Å³ per formula unit, formation energy −1.754 eV/atom

Hg4MnS5
Space group I-4m2 (No. 119), 20 atoms in the conventional cell
Cell: a = 4.105 Å, c = 28.987 Å
Mn ×2 at 0.0000 0.0000 0.5000; neighbours 4 S at 2.43 Å
Hg ×4 at 0.5000 0.5000 0.4034; neighbours 4 S at 2.53 Å
Hg ×4 at 0.0000 0.0000 0.3011; neighbours 4 S at 2.53 Å
S ×2 at 0.5000 0.0000 0.2500; neighbours 4 Hg at 2.53 Å
S ×4 at 0.0000 0.5000 0.1478; neighbours 4 Hg at 2.53 Å
S ×4 at 0.5000 0.0000 0.0452; neighbours 2 Mn at 2.43 Å, 2 Hg at 2.54 Å
Volume 244.2 Å³ per formula unit, formation energy −0.409 eV/atom
Same arrangement of atoms: CdHg4Se5, MgHg4Te5